Crystal structures (computed, machine-learned potential, ±0.05 eV/atom)

### Sc6N2O5
Space group C2/m (No. 12), 26 atoms in the conventional cell
Cell: a = 9.906 Å, b = 4.372 Å, c = 6.952 Å, β = 98.44 °
Sc ×4 at 0.4353 0.0000 0.7836; neighbours 2 N at 2.14–2.26 Å, 4 O at 2.14–2.19 Å
Sc ×4 at 0.2086 0.5000 0.6387; neighbours 5 O at 2.15–2.24 Å, 1 N at 2.19 Å
Sc ×4 at 0.3546 0.5000 0.0777; neighbours 3 O at 2.16–2.26 Å, 3 N at 2.19–2.21 Å
N ×4 at 0.1423 0.5000 0.9259; neighbours 6 Sc at 2.14–2.26 Å
O ×4 at 0.4224 0.5000 0.7957; neighbours 5 Sc at 2.16–2.26 Å
O ×2 at 0.5000 0.0000 0.5000; neighbours 4 Sc at 2.15 Å
O ×4 at 0.2272 0.0000 0.6450; neighbours 5 Sc at 2.14–2.20 Å
Volume 148.9 Å³ per formula unit, formation energy −3.153 eV/atom

### Ta3O7F
Space group Cmmm (No. 65), 22 atoms in the conventional cell
Cell: a = 6.421 Å, b = 10.678 Å, c = 3.832 Å
Ta ×2 at 0.0000 0.0000 0.0000; neighbours 6 O at 1.92–1.99 Å
Ta ×4 at 0.0000 0.3020 0.0000; neighbours 6 O at 1.92–2.07 Å, 1 F at 2.11 Å
O ×8 at 0.6914 0.3537 0.0000; neighbours 3 Ta at 1.99–2.07 Å
O ×2 at 0.5000 0.5000 0.5000; neighbours 2 Ta at 1.92 Å
O ×4 at 0.0000 0.3146 0.5000; neighbours 2 Ta at 1.92 Å
F ×2 at 0.0000 0.5000 0.0000; neighbours 2 Ta at 2.11 Å
Volume 131.3 Å³ per formula unit, formation energy −3.127 eV/atom

### LiErHg2
Space group Fm-3m (No. 225), 16 atoms in the conventional cell
Cell: a = 6.947 Å
Li ×4 at 0.5000 0.5000 0.0000; neighbours 8 Hg at 3.01 Å, 6 Er at 3.47 Å
Er ×4 at 0.5000 0.5000 0.5000; neighbours 8 Hg at 3.01 Å, 6 Li at 3.47 Å
Hg ×8 at 0.2500 0.2500 0.2500; neighbours 4 Er at 3.01 Å, 4 Li at 3.01 Å
Volume 83.8 Å³ per formula unit, formation energy −0.539 eV/atom
Same arrangement of atoms: Mg2NdY, Be2MnPt, CaHg2In, Mg2DyLu

### NClO4
Space group Imm2 (No. 44), 12 atoms in the conventional cell
Cell: a = 5.417 Å, b = 5.496 Å, c = 7.928 Å
N ×2 at 0.5000 0.0000 0.0041
Cl ×2 at 0.5000 0.0000 0.4870; neighbours 4 O at 1.40–1.48 Å
O ×4 at 0.1994 0.5000 0.1142; neighbours 1 Cl at 1.48 Å
O ×4 at 0.5000 0.2145 0.3906; neighbours 1 Cl at 1.40 Å
Volume 118.0 Å³ per formula unit, formation energy 1.179 eV/atom